# Relaxed crystal structures (calculated, from a machine-learned potential, ±5 kJ/mol per atom)

### LuFeAl
Space group Amm2 (No. 38), 24 atoms in the conventional cell
Cell: a = 8.484 Å, b = 5.306 Å, c = 9.222 Å
Lu ×4 at 0.8148 0.5000 0.1673; neighbours 7 Fe at 3.03–3.14 Å, 5 Al at 3.08 Å, 4 Lu at 3.14–3.23 Å
Lu ×4 at 0.6981 0.0000 0.3365; neighbours 5 Fe at 2.99–3.22 Å, 7 Al at 3.00–3.17 Å, 4 Lu at 3.21–3.36 Å
Al ×2 at 0.0000 0.0000 0.1666; neighbours 6 Fe at 2.59–2.70 Å, 6 Lu at 3.00–3.08 Å
Al ×4 at 0.5000 0.7543 0.0821; neighbours 4 Al at 2.61–2.70 Å, 2 Fe at 2.70 Å, 6 Lu at 3.09–3.17 Å
Al ×2 at 0.5000 0.5000 0.3346; neighbours 4 Al at 2.63–2.69 Å, 2 Fe at 2.65 Å, 6 Lu at 3.08–3.14 Å
Fe ×4 at 0.7607 0.5000 0.4922; neighbours 2 Fe at 2.51 Å, 4 Al at 2.59–2.70 Å, 6 Lu at 3.03–3.22 Å
Fe ×4 at 0.0000 0.7502 0.4214; neighbours 4 Fe at 2.51–2.66 Å, 2 Al at 2.62–2.70 Å, 6 Lu at 2.99–3.12 Å
Volume 51.9 Å³ per formula unit, formation energy -98 kJ/mol

---

### Lu2FeAl3
Space group R-3m (No. 166), 18 atoms in the conventional cell
Cell: a = 5.413 Å, c = 12.931 Å
Lu ×6 at 0.3333 0.6667 0.2933; neighbours 9 Al at 3.10–3.16 Å, 3 Fe at 3.17 Å, 4 Lu at 3.27–3.29 Å
Al ×9 at 0.5000 0.5000 0.5000; neighbours 2 Fe at 2.66 Å, 4 Al at 2.71 Å, 6 Lu at 3.10–3.16 Å
Fe ×3 at 0.6667 0.3333 0.3333; neighbours 6 Al at 2.66 Å, 6 Lu at 3.17 Å
Volume 109.4 Å³ per formula unit, formation energy -255 kJ/mol
Same arrangement of atoms: Tb2PtAl3, Ce2Ru3Co, Yb2CuAl3, Mg2CuSi3

---

### LuFe7Al3Si2
Space group Cm (No. 8), 26 atoms in the conventional cell
Cell: a = 11.890 Å, b = 4.875 Å, c = 8.403 Å, β = 134.83 °
Lu ×2 at 0.4995 0.5000 0.0029; neighbours 13 Fe at 2.92–3.23 Å, 3 Al at 2.96–3.03 Å, 4 Si at 3.16–3.27 Å
Al ×2 at 0.3502 0.0000 0.3611; neighbours 8 Fe at 2.50–3.06 Å, 3 Al at 2.51–2.93 Å, 2 Si at 2.62 Å, 1 Lu at 2.96 Å
Al ×2 at 0.6472 0.0000 0.6349; neighbours 8 Fe at 2.49–2.97 Å, 1 Al at 2.51 Å, 2 Si at 2.69 Å, 1 Lu at 2.97 Å
Al ×2 at 0.4894 0.5000 0.6328; neighbours 7 Fe at 2.46–2.68 Å, 2 Si at 2.73 Å, 2 Al at 2.93 Å, 1 Lu at 3.03 Å
Fe ×2 at 0.5009 0.5000 0.3516; neighbours 5 Al at 2.46–3.06 Å, 2 Si at 2.52 Å, 6 Fe at 2.57–2.70 Å, 1 Lu at 2.92 Å
Fe ×2 at 0.7696 0.5000 0.7773; neighbours 2 Si at 2.40 Å, 5 Fe at 2.46–2.81 Å, 3 Al at 2.62–2.65 Å, 2 Lu at 3.11 Å
Fe ×2 at 0.2179 0.5000 0.2157; neighbours 2 Si at 2.41 Å, 5 Fe at 2.49–2.68 Å, 3 Al at 2.60–2.68 Å, 2 Lu at 3.06 Å
Fe ×2 at 0.4973 0.0000 0.2102; neighbours 2 Si at 2.40 Å, 6 Fe at 2.50–2.70 Å, 2 Al at 2.64–2.79 Å, 2 Lu at 3.01 Å
Fe ×2 at 0.5094 0.0000 0.7848; neighbours 2 Si at 2.41 Å, 4 Fe at 2.49–2.81 Å, 4 Al at 2.60–2.68 Å, 2 Lu at 3.10 Å
Fe ×4 at 0.7524 0.2528 0.5053; neighbours 7 Fe at 2.41–2.57 Å, 3 Al at 2.49–2.52 Å, 2 Lu at 3.21–3.23 Å
Si ×4 at 0.2569 0.7460 0.0090; neighbours 5 Fe at 2.40–2.52 Å, 2 Si at 2.40–2.48 Å, 3 Al at 2.62–2.73 Å, 2 Lu at 3.16–3.27 Å
Volume 172.7 Å³ per formula unit, formation energy -246 kJ/mol

# Relaxed crystal structure

### Mg14FeAl
Space group Amm2 (No. 38), 32 atoms in the conventional cell
Cell: a = 10.079 Å, b = 6.221 Å, c = 10.794 Å
Mg ×2 at 0.0000 0.5000 0.6656
Mg ×2 at 0.0000 0.0000 0.6661
Mg ×4 at 0.5000 0.7497 0.4117
Mg ×4 at 0.0000 0.7490 0.4180
Mg ×8 at 0.2660 0.7539 0.5863
Mg ×4 at 0.2509 0.0000 0.3325
Mg ×4 at 0.2567 0.5000 0.3300
Al ×2 at 0.5000 0.5000 0.6685
Fe ×2 at 0.5000 0.0000 0.6681
Volume 338.4 Å³ per formula unit, formation energy 110 kJ/mol